## Crystal structure (calculated, from a machine-learned potential, ±0.03 eV/atom)

SrNd7Fe8As8O8
Space group I4mm (No. 107), 64 atoms in the conventional cell
Cell: a = 7.925 Å, c = 17.077 Å
Sr ×2 at 0.5000 0.5000 0.1977
Nd ×8 at 0.7494 0.2506 0.0564
Nd ×4 at 0.0000 0.5000 0.1924
Nd ×2 at 0.0000 0.0000 0.1950
Fe ×8 at 0.2496 0.0000 0.3757
Fe ×8 at 0.2495 0.5000 0.3755
As ×8 at 0.2488 0.2488 0.2979
As ×2 at 0.0000 0.0000 0.4534
As ×4 at 0.0000 0.5000 0.4529
As ×2 at 0.5000 0.5000 0.4531
O ×8 at 0.0000 0.2474 0.1257
O ×8 at 0.7589 0.5000 0.1210
Volume 536.2 Å³ per formula unit, formation energy -1.910 eV/atom


## Crystal structures (±5 kJ/mol per atom)

### SrNd5Fe6As6O6
Space group P-1 (No. 2), 48 atoms in the conventional cell
Cell: a = 8.873 Å, b = 9.443 Å, c = 11.223 Å, α = 72.72 °, β = 71.57 °, γ = 67.93 °
Sr ×2; neighbours 4 O at 2.43 Å, 4 As at 3.30–3.31 Å, 4 Fe at 3.63 Å
Nd ×2; neighbours 4 O at 2.26–2.31 Å, 4 As at 3.33 Å, 4 Fe at 3.70 Å
Nd ×2; neighbours 4 O at 2.26–2.31 Å, 4 As at 3.33–3.35 Å, 4 Fe at 3.70 Å
Nd ×2; neighbours 4 O at 2.25–2.31 Å, 4 As at 3.31–3.33 Å, 4 Fe at 3.68 Å
Nd ×2; neighbours 4 O at 2.26–2.30 Å, 4 As at 3.32 Å, 4 Fe at 3.70 Å
Nd ×2; neighbours 4 O at 2.26–2.32 Å, 4 As at 3.33 Å, 4 Fe at 3.70 Å
Fe ×2; neighbours 4 As at 2.38 Å, 4 Fe at 2.80 Å, 4 Nd at 3.68–3.70 Å
Fe ×2; neighbours 4 As at 2.38 Å, 4 Fe at 2.80 Å, 1 Sr at 3.64 Å, 3 Nd at 3.70 Å
Fe ×2; neighbours 4 As at 2.38 Å, 4 Fe at 2.81 Å, 1 Sr at 3.64 Å, 3 Nd at 3.68–3.71 Å
Fe ×2; neighbours 4 As at 2.38 Å, 4 Fe at 2.80 Å, 4 Nd at 3.68–3.71 Å
Fe ×2; neighbours 4 As at 2.37 Å, 4 Fe at 2.80 Å, 1 Sr at 3.65 Å, 3 Nd at 3.69 Å
Fe ×2; neighbours 4 As at 2.38–2.39 Å, 4 Fe at 2.80 Å, 1 Sr at 3.63 Å, 3 Nd at 3.70 Å
As ×2; neighbours 4 Fe at 2.38–2.39 Å, 1 Sr at 3.30 Å, 3 Nd at 3.32–3.35 Å
As ×2; neighbours 4 Fe at 2.38 Å, 4 Nd at 3.31–3.34 Å
As ×2; neighbours 4 Fe at 2.38 Å, 1 Sr at 3.31 Å, 3 Nd at 3.32–3.34 Å
As ×2; neighbours 4 Fe at 2.38–2.39 Å, 1 Sr at 3.30 Å, 3 Nd at 3.33 Å
As ×2; neighbours 4 Fe at 2.38 Å, 4 Nd at 3.33–3.35 Å
As ×2; neighbours 4 Fe at 2.37 Å, 1 Sr at 3.30 Å, 3 Nd at 3.32 Å
O ×2; neighbours 3 Nd at 2.26–2.28 Å, 1 Sr at 2.43 Å
O ×2; neighbours 3 Nd at 2.25–2.28 Å, 1 Sr at 2.43 Å
O ×2; neighbours 4 Nd at 2.29–2.31 Å
O ×2; neighbours 3 Nd at 2.26–2.28 Å, 1 Sr at 2.43 Å
O ×2; neighbours 3 Nd at 2.26 Å, 1 Sr at 2.43 Å
O ×2; neighbours 4 Nd at 2.29–2.32 Å
Volume 404.8 Å³ per formula unit, formation energy -4381 kJ/mol

### SrNd3Fe4As4O4
Space group I4mm (No. 107), 32 atoms in the conventional cell
Cell: a = 5.630 Å, c = 17.273 Å
Sr ×2; neighbours 4 O at 2.42 Å, 4 As at 3.33 Å, 4 Fe at 3.68 Å
Nd ×2; neighbours 4 O at 2.26 Å, 4 As at 3.41 Å, 4 Fe at 3.80 Å
Nd ×4; neighbours 4 O at 2.27 Å, 4 As at 3.35 Å, 4 Fe at 3.72 Å
Fe ×8; neighbours 4 As at 2.38 Å, 4 Fe at 2.81–2.82 Å, 1 Sr at 3.68 Å, 3 Nd at 3.72–3.80 Å
As ×2; neighbours 4 Fe at 2.39 Å, 4 Nd at 3.35 Å
As ×2; neighbours 4 Fe at 2.38 Å, 4 Nd at 3.36 Å
As ×4; neighbours 4 Fe at 2.39 Å, 2 Sr at 3.33 Å, 2 Nd at 3.41 Å
O ×8; neighbours 3 Nd at 2.26 Å, 1 Sr at 2.42 Å
Volume 273.7 Å³ per formula unit, formation energy -2862 kJ/mol

### Fe3NiAs8
Space group P2/m (No. 10), 12 atoms in the conventional cell
Cell: a = 5.226 Å, b = 2.943 Å, c = 11.875 Å, β = 90.04 °
Fe ×2; neighbours 6 As at 2.32–2.37 Å, 2 Fe at 2.94 Å
Fe ×1; neighbours 6 As at 2.34–2.38 Å, 2 Fe at 2.94 Å
Ni ×1; neighbours 6 As at 2.38 Å, 2 Ni at 2.94 Å
As ×2; neighbours 3 Fe at 2.36 Å, 1 As at 2.48 Å
As ×2; neighbours 1 Fe at 2.32 Å, 2 Ni at 2.39 Å, 1 As at 2.46 Å
As ×2; neighbours 3 Fe at 2.34–2.37 Å, 1 As at 2.47 Å
As ×2; neighbours 2 Fe at 2.36 Å, 1 Ni at 2.38 Å, 1 As at 2.47 Å
Volume 182.7 Å³ per formula unit, formation energy -332 kJ/mol